Relaxed crystal structures (computed, ±0.03 eV per atom)

### Rb6Fe2O5
Space group Cm (No. 8), 26 atoms in the conventional cell
Cell: a = 7.138 Å, b = 11.736 Å, c = 6.870 Å, β = 94.64 °
Rb ×4 at 0.4982 0.2922 0.9950; neighbours 4 O at 2.71–2.88 Å
Rb ×4 at 0.5010 0.2565 0.5005; neighbours 5 O at 2.81–3.02 Å
Rb ×2 at 0.3584 0.0000 0.1733; neighbours 4 O at 2.93–3.19 Å
Rb ×2 at 0.6490 0.0000 0.8233; neighbours 5 O at 2.81–3.16 Å
Fe ×2 at 0.1895 0.0000 0.6923; neighbours 3 O at 1.85–1.89 Å
Fe ×2 at 0.7947 0.0000 0.3305; neighbours 3 O at 1.85–1.89 Å
O ×4 at 0.3018 0.1361 0.7708; neighbours 1 Fe at 1.85 Å, 6 Rb at 2.71–3.19 Å
O ×4 at 0.7034 0.1356 0.2220; neighbours 1 Fe at 1.85 Å, 6 Rb at 2.75–3.16 Å
O ×2 at 0.9411 0.0000 0.5732; neighbours 2 Fe at 1.89 Å, 3 Rb at 2.81–2.94 Å
Volume 286.8 Å³ per formula unit, formation energy -18.78 eV per formula unit

### RbFeO2
Space group P4_12_12 (No. 92), 16 atoms in the conventional cell
Cell: a = 5.766 Å, c = 8.190 Å
Rb ×4 at 0.2278 0.2278 0.5000; neighbours 6 O at 2.84–3.20 Å
Fe ×4 at 0.2111 0.2111 0.0000; neighbours 4 O at 1.86 Å
O ×8 at 0.0940 0.7559 0.4278; neighbours 2 Fe at 1.86 Å, 3 Rb at 2.84–3.20 Å
Volume 68.1 Å³ per formula unit, formation energy -7.12 eV per formula unit

### Rb8Fe2O7
Space group P2_1/c (No. 14), 68 atoms in the conventional cell
Cell: a = 9.900 Å, b = 12.622 Å, c = 11.572 Å, β = 106.70 °
Rb ×4 at 0.3849 0.5161 0.5853; neighbours 5 O at 2.67–3.75 Å
Rb ×4 at 0.4269 0.5488 0.8651; neighbours 5 O at 2.69–3.09 Å
Rb ×4 at 0.4042 0.2575 0.9546; neighbours 6 O at 2.83–3.01 Å
Rb ×4 at 0.2623 0.0525 0.7790; neighbours 5 O at 2.68–3.26 Å
Rb ×4 at 0.2016 0.7553 0.9485; neighbours 5 O at 2.71–3.23 Å
Rb ×4 at 0.0677 0.5283 0.6435; neighbours 4 O at 2.60–2.87 Å
Rb ×4 at 0.1611 0.4885 0.9789; neighbours 4 O at 2.70–3.29 Å
Rb ×4 at 0.9952 0.7702 0.6440; neighbours 5 O at 2.69–3.32 Å
Fe ×4 at 0.4067 0.7987 0.7440; neighbours 4 O at 1.88–2.00 Å
Fe ×4 at 0.2123 0.2891 0.6518; neighbours 4 O at 1.90–1.97 Å
O ×4 at 0.3776 0.8914 0.6089; neighbours 1 Fe at 1.91 Å, 6 Rb at 2.70–3.26 Å
O ×4 at 0.4041 0.2284 0.7053; neighbours 2 Fe at 1.97–2.00 Å, 4 Rb at 2.88–3.06 Å
O ×4 at 0.3927 0.8740 0.8797; neighbours 1 Fe at 1.88 Å, 5 Rb at 2.69–2.87 Å
O ×4 at 0.2726 0.6874 0.7033; neighbours 1 Fe at 1.90 Å, 6 Rb at 2.69–3.23 Å
O ×4 at 0.2002 0.3763 0.7822; neighbours 1 Fe at 1.90 Å, 6 Rb at 2.60–3.75 Å
O ×4 at 0.0802 0.1732 0.6151; neighbours 1 Fe at 1.93 Å, 6 Rb at 2.68–3.32 Å
O ×4 at 0.1773 0.1258 0.0114; neighbours 1 Fe at 1.90 Å, 6 Rb at 2.67–3.18 Å
Volume 346.3 Å³ per formula unit, formation energy -25.47 eV per formula unit

### Rb5FeO4
Space group Pbca (No. 61), 80 atoms in the conventional cell
Cell: a = 10.610 Å, b = 12.517 Å, c = 12.518 Å
Rb ×8 at 0.5506 0.6076 0.3948; neighbours 6 O at 2.66–3.48 Å
Rb ×8 at 0.1269 0.3360 0.4139; neighbours 5 O at 2.61–3.73 Å
Rb ×8 at 0.7912 0.8416 0.3937; neighbours 4 O at 2.80–2.86 Å
Rb ×8 at 0.8956 0.5463 0.3579; neighbours 6 O at 2.70–3.49 Å
Rb ×8 at 0.0895 0.8340 0.3226; neighbours 5 O at 2.74–3.65 Å
Fe ×8 at 0.2059 0.5852 0.3602; neighbours 4 O at 1.90–1.94 Å
O ×8 at 0.1815 0.0041 0.4463; neighbours 1 Fe at 1.90 Å, 6 Rb at 2.80–3.40 Å
O ×8 at 0.0929 0.6608 0.4562; neighbours 1 Fe at 1.94 Å, 7 Rb at 2.74–3.73 Å
O ×8 at 0.1228 0.4852 0.2682; neighbours 1 Fe at 1.92 Å, 7 Rb at 2.61–3.65 Å
O ×8 at 0.2833 0.6901 0.2719; neighbours 1 Fe at 1.90 Å, 6 Rb at 2.70–3.39 Å
Volume 207.8 Å³ per formula unit, formation energy -14.51 eV per formula unit